## Relaxed crystal structure (computed, ±4 kJ/mol per atom)

### UP2O13
Space group P2_1/c (No. 14), 64 atoms in the conventional cell
Cell: a = 9.562 Å, b = 12.669 Å, c = 8.335 Å, β = 101.97 °
U ×4 at 0.2211 0.4528 0.3110; neighbours 7 O at 1.77–2.79 Å
P ×4 at 0.8399 0.4418 0.0948; neighbours 3 O at 1.46–1.49 Å
P ×4 at 0.4895 0.3645 0.6746; neighbours 4 O at 1.50–1.57 Å
O ×4 at 0.1808 0.5529 0.4417; neighbours 1 U at 1.77 Å
O ×4 at 0.2494 0.3534 0.1711; neighbours 1 U at 1.77 Å
O ×4 at 0.9684 0.4242 0.2251; neighbours 1 P at 1.48 Å, 1 U at 2.40 Å
O ×4 at 0.8598 0.4363 0.9229; neighbours 1 P at 1.49 Å, 1 U at 2.40 Å
O ×4 at 0.7017 0.4653 0.1347; neighbours 1 P at 1.46 Å
O ×4 at 0.0664 0.1776 0.2578; neighbours 1 O at 1.25 Å
O ×4 at 0.5760 0.4641 0.7138; neighbours 1 P at 1.51 Å, 1 U at 2.25 Å
O ×4 at 0.3753 0.3723 0.5215; neighbours 1 P at 1.50 Å, 1 U at 2.29 Å
O ×4 at 0.5926 0.2679 0.6791; neighbours 1 P at 1.57 Å
O ×4 at 0.4256 0.3223 0.8204; neighbours 1 P at 1.56 Å
O ×4 at 0.0830 0.3261 0.5041; neighbours 1 O at 1.27 Å, 1 U at 2.79 Å
O ×4 at 0.4887 0.3684 0.0750
O ×4 at 0.1212 0.1367 0.1485; neighbours 2 O at 1.25–1.27 Å
Volume 247.0 Å³ per formula unit, formation energy -2089 kJ/mol